## Crystal structures (calculated, from a machine-learned potential, ±0.03 eV/atom)

### CaGeP2O8
Space group C2/c (No. 15), 48 atoms in the conventional cell
Cell: a = 15.616 Å, b = 5.056 Å, c = 7.736 Å, β = 116.85 °
Ca ×4 at 0.5000 0.3251 0.2500
Ge ×4 at 0.2500 0.7500 0.5000
P ×8 at 0.3576 0.2369 0.7436
O ×8 at 0.3389 0.4672 0.5972
O ×8 at 0.3564 0.9708 0.6409
O ×8 at 0.2739 0.2294 0.7929
O ×8 at 0.4556 0.2767 0.9075
Volume 136.2 Å³ per formula unit, formation energy -2.672 eV/atom

### CaGe3P2S4O24
Space group P1 (No. 1), 102 atoms in the conventional cell
Cell: a = 8.172 Å, b = 8.196 Å, c = 21.645 Å, α = 90.30 °, β = 90.48 °, γ = 119.84 °
Ca: neighbours 6 O at 2.16–2.32 Å
Ge: neighbours 6 O at 1.75–2.00 Å
P: neighbours 4 O at 1.47–1.56 Å
S: neighbours 4 O at 1.41–1.54 Å
O: neighbours 0 to 1 S at 1.41–1.54 Å, 0 to 1 Ca at 2.16–2.32 Å, 0 to 1 Ge at 1.75–2.00 Å, 0 to 1 P at 1.47–1.56 Å
Volume 419.1 Å³ per formula unit, formation energy -1.912 eV/atom

### Ca3Sc2Ge3O12
Space group Ia-3d (No. 230), 160 atoms in the conventional cell
Cell: a = 12.465 Å
Ca ×24 at 0.6250 0.5000 0.7500
Sc ×16 at 0.0000 0.0000 0.0000
Ge ×24 at 0.3750 0.0000 0.2500
O ×96 at 0.7150 0.0948 0.6971
Volume 242.1 Å³ per formula unit, formation energy -3.085 eV/atom
Same arrangement of atoms: La3Tm2Ga3O12, Ca3Y2Ge3O12, Na3Fe2Ge3O12, Na3Ga3Te2O12

### Ca3Si2GeO9
Space group P-1 (No. 2), 30 atoms in the conventional cell
Cell: a = 7.122 Å, b = 7.378 Å, c = 7.964 Å, α = 103.35 °, β = 95.10 °, γ = 90.50 °
Ca ×2 at 0.7656 0.4210 0.2094
Ca ×2 at 0.7677 0.9323 0.2079
Ca ×2 at 0.4685 0.2440 0.4938
Si ×2 at 0.2729 0.9480 0.1813
Si ×2 at 0.0562 0.7272 0.3986
Ge ×2 at 0.2711 0.3900 0.1820
O ×2 at 0.7988 0.2248 0.4301
O ×2 at 0.0841 0.5124 0.2837
O ×2 at 0.7316 0.1352 0.0225
O ×2 at 0.4663 0.9336 0.2989
O ×2 at 0.8322 0.7352 0.4064
O ×2 at 0.0974 0.8618 0.2642
O ×2 at 0.7384 0.6269 0.0343
O ×2 at 0.2251 0.1694 0.2207
O ×2 at 0.4762 0.4661 0.3121
Volume 202.7 Å³ per formula unit, formation energy -3.161 eV/atom

## Crystal structures (±0.7 kcal/mol per atom)

Ca3Ti3Si2GeO15
Space group P1 (No. 1), 96 atoms in the conventional cell
Cell: a = 6.569 Å, b = 7.086 Å, c = 26.207 Å, α = 90.02 °, β = 90.01 °, γ = 113.93 °
Ca: neighbours 7 to 8 O at 2.25–3.15 Å
Ti: neighbours 6 O at 1.74–2.03 Å
Si: neighbours 4 O at 1.63 Å
Ge: neighbours 4 O at 1.74 Å
O: neighbours 0 to 1 Si at 1.63 Å, 1 to 2 Ti at 1.74–2.03 Å, 1 to 2 Ca at 2.25–3.15 Å, 0 to 1 Ge at 1.74 Å
Volume 278.7 Å³ per formula unit, formation energy -1792 kcal/mol

Ca4Ti4Si3GeO20
Space group P1 (No. 1), 32 atoms in the conventional cell
Cell: a = 6.560 Å, b = 7.075 Å, c = 8.721 Å, α = 89.94 °, β = 89.99 °, γ = 66.07 °
Ca ×1 at 0.2511 0.2577 0.9202
Ca ×1 at 0.7489 0.2385 0.4171
Ca ×1 at 0.7489 0.7379 0.0837
Ca ×1 at 0.2510 0.7588 0.5791
Ti ×1 at 0.7469 0.9850 0.7543
Ti ×1 at 0.2498 0.5143 0.2578
Ti ×1 at 0.2517 0.0178 0.2486
Ti ×1 at 0.7513 0.4817 0.7434
Si ×1 at 0.7511 0.7482 0.4334
Si ×1 at 0.7510 0.2480 0.0671
Si ×1 at 0.2488 0.2522 0.5691
Ge ×1 at 0.2478 0.7530 0.9333
O ×1 at 0.7503 0.7503 0.8218
O ×1 at 0.2510 0.7499 0.3193
O ×1 at 0.2507 0.2508 0.1817
O ×1 at 0.7503 0.2502 0.6756
O ×1 at 0.4368 0.5786 0.8069
O ×1 at 0.5666 0.9095 0.3176
O ×1 at 0.5653 0.4087 0.1830
O ×1 at 0.4337 0.0917 0.6847
O ×1 at 0.8521 0.8807 0.5391
O ×1 at 0.1391 0.6104 0.0443
O ×1 at 0.1481 0.1197 0.4620
O ×1 at 0.8510 0.3808 0.9601
O ×1 at 0.6488 0.1168 0.9615
O ×1 at 0.3522 0.3828 0.4628
O ×1 at 0.3604 0.8934 0.0421
O ×1 at 0.6475 0.6175 0.5381
O ×1 at 0.0643 0.4116 0.6849
O ×1 at 0.9383 0.0891 0.1831
O ×1 at 0.9369 0.5881 0.3181
O ×1 at 0.0583 0.9262 0.8062
Volume 370.0 Å³ per formula unit, formation energy -2418 kcal/mol

Ca8Zn4Si3Ge5O28
Space group P1 (No. 1), 48 atoms in the conventional cell
Cell: a = 7.895 Å, b = 9.017 Å, c = 9.376 Å, α = 66.31 °, β = 89.85 °, γ = 89.98 °
Ca ×1 at 0.0818 0.2033 0.7058
Ca ×1 at 0.4227 0.7034 0.2045
Ca ×1 at 0.9227 0.7932 0.2996
Ca ×1 at 0.5795 0.3013 0.7916
Ca ×1 at 0.7834 0.0473 0.5257
Ca ×1 at 0.7168 0.5426 0.0285
Ca ×1 at 0.2175 0.9544 0.4704
Ca ×1 at 0.2812 0.4536 0.9721
Zn ×1 at 0.5920 0.6722 0.6121
Zn ×1 at 0.9107 0.1717 0.1139
Zn ×1 at 0.4086 0.3288 0.3883
Zn ×1 at 0.0949 0.8271 0.8865
Si ×1 at 0.2706 0.5283 0.5816
Si ×1 at 0.2295 0.0270 0.0817
Si ×1 at 0.7288 0.4717 0.4181
Ge ×1 at 0.7688 0.9718 0.9220
Ge ×1 at 0.9549 0.6257 0.7075
Ge ×1 at 0.5442 0.1264 0.2067
Ge ×1 at 0.0459 0.3745 0.2939
Ge ×1 at 0.4533 0.8742 0.7910
O ×1 at 0.9538 0.8100 0.5464
O ×1 at 0.5448 0.3111 0.0463
O ×1 at 0.0483 0.1892 0.4534
O ×1 at 0.4534 0.6897 0.9520
O ×1 at 0.0759 0.4865 0.6568
O ×1 at 0.4237 0.9859 0.1575
O ×1 at 0.9249 0.5125 0.3459
O ×1 at 0.5613 0.0198 0.8417
O ×1 at 0.3959 0.5341 0.7177
O ×1 at 0.1028 0.0297 0.2188
O ×1 at 0.6035 0.4677 0.2815
O ×1 at 0.9032 0.9671 0.7756
O ×1 at 0.5650 0.8705 0.6327
O ×1 at 0.9394 0.3700 0.1340
O ×1 at 0.4396 0.1301 0.3683
O ×1 at 0.0594 0.6281 0.8693
O ×1 at 0.2249 0.1958 0.9327
O ×1 at 0.2746 0.6956 0.4306
O ×1 at 0.7702 0.7911 0.0823
O ×1 at 0.7231 0.3029 0.5673
O ×1 at 0.6788 0.6378 0.4366
O ×1 at 0.8261 0.1555 0.9287
O ×1 at 0.3216 0.3612 0.5654
O ×1 at 0.1796 0.8610 0.0630
O ×1 at 0.7570 0.5411 0.7748
O ×1 at 0.7417 0.0402 0.2731
O ×1 at 0.2431 0.4601 0.2251
O ×1 at 0.2563 0.9571 0.7208
Volume 611.2 Å³ per formula unit, formation energy -3063 kcal/mol

SrCaTi2Ge2O10
Space group P2_1 (No. 4), 32 atoms in the conventional cell
Cell: a = 6.704 Å, b = 8.946 Å, c = 7.194 Å, β = 113.87 °
Sr ×2 at 0.2469 0.0803 0.5107
Ca ×2 at 0.7510 0.9219 0.9963
Ti ×2 at 0.7446 0.2450 0.2280
Ti ×2 at 0.2445 0.7538 0.2654
Ge ×2 at 0.2513 0.0652 0.0040
Ge ×2 at 0.7481 0.9356 0.4982
O ×2 at 0.4505 0.3163 0.6685
O ×2 at 0.5622 0.6916 0.8288
O ×2 at 0.7500 0.1814 1.0000
O ×2 at 0.2498 0.8093 0.4996
O ×2 at 0.8419 0.0407 0.3454
O ×2 at 0.1381 0.9562 0.1388
O ×2 at 0.0665 0.1892 0.8304
O ×2 at 0.9490 0.8173 0.6652
O ×2 at 0.6369 0.4536 0.1303
O ×2 at 0.3441 0.5425 0.3490
Volume 197.3 Å³ per formula unit, formation energy -1085 kcal/mol

CaTiGeO5
Space group P2_1/c (No. 14), 32 atoms in the conventional cell
Cell: a = 6.638 Å, b = 8.859 Å, c = 7.158 Å, β = 114.01 °
Ca ×4 at 0.2497 0.4211 0.2583
Ti ×4 at 0.7511 0.2448 0.4818
Ge ×4 at 0.2515 0.4332 0.7526
O ×4 at 0.6435 0.4566 0.3900
O ×4 at 0.8580 0.0414 0.6075
O ×4 at 0.4425 0.3091 0.9233
O ×4 at 0.7493 0.3190 0.7499
O ×4 at 0.0620 0.3089 0.5806
Volume 96.1 Å³ per formula unit, formation energy -542 kcal/mol

Ca3Ti2Ge3O12
Space group Ia-3d (No. 230), 160 atoms in the conventional cell
Cell: a = 12.379 Å
Ca ×24 at 0.1250 0.5000 0.7500
Ti ×16 at 0.2500 0.2500 0.2500
Ge ×24 at 0.2500 0.6250 0.5000
O ×96 at 0.0968 0.6989 0.7153
Volume 237.1 Å³ per formula unit, formation energy -1321 kcal/mol